## Crystal structures (computed, from a machine-learned potential, ±4 kJ/mol per atom)

Ba2UTiTe7
Space group Pnma (No. 62), 44 atoms in the conventional cell
Cell: a = 12.492 Å, b = 6.131 Å, c = 18.578 Å
Ba ×4 at 0.3246 0.7500 0.4415; neighbours 10 Te at 3.52–3.76 Å, 2 Ti at 4.47 Å, 2 U at 4.80 Å
Ba ×4 at 0.4455 0.7500 0.7762; neighbours 10 Te at 3.52–3.74 Å, 2 Ti at 4.48 Å, 4 U at 4.87–5.08 Å
U ×4 at 0.2892 0.7500 0.1253; neighbours 8 Te at 3.10–3.28 Å, 2 Ti at 3.83 Å, 6 Ba at 4.80–5.08 Å
Ti ×4 at 0.0000 0.0000 0.5000; neighbours 6 Te at 2.81–2.83 Å, 2 Ti at 3.07 Å, 2 U at 3.83 Å, 4 Ba at 4.47 Å
Te ×8 at 0.0769 0.0005 0.1017; neighbours 2 Te at 3.06 Å, 1 U at 3.10 Å, 3 Ba at 3.56–3.60 Å
Te ×8 at 0.3076 1.0000 0.2697; neighbours 2 Te at 3.07 Å, 1 U at 3.10 Å, 3 Ba at 3.52–3.55 Å
Te ×4 at 0.0398 0.7500 0.3754; neighbours 2 Ti at 2.82 Å, 1 U at 3.13 Å, 3 Ba at 3.58–3.76 Å
Te ×4 at 0.3199 0.7500 0.9588; neighbours 2 Ti at 2.83 Å, 1 U at 3.12 Å, 3 Ba at 3.57–3.74 Å
Te ×4 at 0.6404 0.7500 0.9153; neighbours 2 Ti at 2.81 Å, 2 U at 3.28 Å, 2 Ba at 3.52–3.55 Å
Volume 355.7 Å³ per formula unit, formation energy -1379 kJ/mol

PCl5
Space group C2/m (No. 12), 36 atoms in the conventional cell
Cell: a = 14.624 Å, b = 8.269 Å, c = 8.703 Å, β = 122.95 °
P ×4 at 0.7382 0.0000 0.2200; neighbours 4 Cl at 1.94 Å
P ×2 at 0.5000 0.0000 0.5000; neighbours 6 Cl at 2.13 Å
Cl ×4 at 0.6638 0.0000 0.5659; neighbours 1 P at 2.14 Å
Cl ×8 at 0.5420 0.8176 0.7013; neighbours 1 P at 2.13 Å
Cl ×4 at 0.8582 0.0000 0.4757; neighbours 1 P at 1.94 Å
Cl ×8 at 0.6494 0.8077 0.1672; neighbours 1 P at 1.94 Å
Cl ×4 at 0.7017 0.5000 0.9317; neighbours 1 P at 1.94 Å
Cl ×2 at 0.5000 0.5000 0.0000
Volume 147.2 Å³ per formula unit, formation energy -437 kJ/mol

YI3
Space group R-3 (No. 148), 24 atoms in the conventional cell
Cell: a = 7.455 Å, c = 20.719 Å
Y ×6 at 0.0000 0.0000 0.8337; neighbours 6 I at 3.01 Å
I ×18 at 0.3243 0.9918 0.7492; neighbours 2 Y at 3.01 Å
Volume 166.2 Å³ per formula unit, formation energy -631 kJ/mol